# Crystal structures of CuRh2O4 (computed, from a machine-learned potential, ±1.1 kcal/mol)

1) I4_1/amd, 74.3 Å³ per formula unit, energy above the lowest 0.0 kcal/mol
   Cu: 4 O at 1.98 Å
   Rh: 6 O at 2.03 Å
   O: 1 Cu at 1.98 Å, 3 Rh at 2.03 Å

2) Fd-3m, 75.8 Å³ per formula unit, energy above the lowest 2.8 kcal/mol
   Cu: 4 O at 1.99 Å
   Rh: 6 O at 2.03 Å
   O: 1 Cu at 1.99 Å, 3 Rh at 2.03 Å

---

# Q2RhCu in Fm-3m (No. 225): Q = Ti, Zr and Hf (±0.05 eV/atom)

compound	a (Å)	volume per formula unit (Å³)	shortest distance from Q (Å)	formation energy from the elements (eV/atom)
Ti2RhCu	6.158	58.4	2.67	-0.377
Zr2RhCu	6.520	69.3	2.82	-0.431
Hf2RhCu	6.467	67.6	2.80	-0.481

---

# Crystal structures of LiCu2Rh4O8 (±2 kcal/mol)

a) P1, 158.7 Å³ per formula unit, energy above the lowest 0.0 kcal/mol
   Li: 4 O at 1.98–2.39 Å
   Cu: 3 O at 1.83–2.44 Å
   Rh: 6 O at 1.98–2.10 Å
   O: 0 to 1 Li at 1.98–2.39 Å, 3 Rh at 1.98–2.10 Å, 0 to 1 Cu at 1.83–2.44 Å

b) I-4m2, 165.3 Å³ per formula unit, energy above the lowest 101.9 kcal/mol
   Li: 4 O at 1.74 Å
   Cu: 4 O at 2.03–2.10 Å
   Rh: 6 O at 2.00–2.17 Å
   O: 3 Rh at 2.00–2.17 Å, 1 Cu at 2.03–2.10 Å, 0 to 1 Li at 1.74 Å

---

# Mixtures of solids and their lowest-energy products at 0 K

RhF3 + 6 Ag ⟶ Rh + 3 Ag2F
Formation energies (eV): RhF3 -6.570; Ag 0.000; Rh 0.000; Ag2F -2.217.
ΔE = 1×(0.000) + 3×(-2.217) − 1×(-6.570) − 6×(0.000) ≈ -0.08 ± 0.2 eV

BeS + Sn: no products of lower energy found

3 RuO2 + 4 Dy ⟶ 3 Ru + 2 Dy2O3
Formation energies (eV): RuO2 -3.217; Dy 0.000; Ru 0.000; Dy2O3 -19.395.
ΔE = 3×(0.000) + 2×(-19.395) − 3×(-3.217) − 4×(0.000) ≈ -29.14 ± 0.3 eV

CeCl3 + Ga: no products of lower energy found

2 AlI3 + 3 Sm ⟶ 2 Al + 3 SmI2
Formation energies (eV): AlI3 -3.1389; Sm 0.0000; Al 0.0000; SmI2 -5.5314.
ΔE = 2×(0.0000) + 3×(-5.5314) − 2×(-3.1389) − 3×(0.0000) ≈ -10.32 ± 0.2 eV

Er2S3 + Co: no products of lower energy found

---

2 RhF3 + 3 Be ⟶ 2 Rh + 3 BeF2
Formation energies (eV): RhF3 -6.570; Be 0.000; Rh 0.000; BeF2 -10.728.
ΔE = 2×(0.000) + 3×(-10.728) − 2×(-6.570) − 3×(0.000) ≈ -19.04 ± 0.2 eV

Dy2S3 + Np ⟶ 2 DyS + NpS
Formation energies (eV): Dy2S3 -11.98; Np 0.00; DyS -4.58; NpS -3.81.
ΔE = 2×(-4.58) + 1×(-3.81) − 1×(-11.98) − 1×(0.00) = -0.99 ± 0.5 eV

HgSe + MoSe2: no products of lower energy found

2 PF5 + 5 Pb ⟶ 2 P + 5 PbF2
Formation energies (eV): PF5 -16.811; Pb 0.000; P 0.000; PbF2 -6.965.
ΔE = 2×(0.000) + 5×(-6.965) − 2×(-16.811) − 5×(0.000) ≈ -1.20 ± 0.3 eV

---

7 RhF3 + 6 Pb = 4 Rh + 3 Pb2RhF7
Formation energies (kJ/mol): RhF3 -633.9; Pb 0.0; Rh 0.0; Pb2RhF7 -2024.1.
ΔE = 4×(0.0) + 3×(-2024.1) − 7×(-633.9) − 6×(0.0) ≈ -1635 ± 60 kJ/mol

Cs2S + Ti: no products of lower energy found

3 SnBr4 + 4 Pm = 3 Sn + 4 PmBr3
Formation energies (kJ/mol): SnBr4 -371.1; Pm 0.0; Sn 0.0; PmBr3 -796.3.
ΔE = 3×(0.0) + 4×(-796.3) − 3×(-371.1) − 4×(0.0) ≈ -2072 ± 40 kJ/mol

Dy2O3 + PuO2: no products of lower energy found

CuF2 + YF3: no products of lower energy found

MnO2 + PbO2: no products of lower energy found

3 SiF4 + 4 La = 3 Si + 4 LaF3
Formation energies (kJ/mol): SiF4 -1654.7; La 0.0; Si 0.0; LaF3 -1724.6.
ΔE = 3×(0.0) + 4×(-1724.6) − 3×(-1654.7) − 4×(0.0) ≈ -1934 ± 40 kJ/mol

TaF5 + Rh: no products of lower energy found

RuO2 + 4 Cs = Ru + 2 Cs2O
Formation energies (kJ/mol): RuO2 -310; Cs 0; Ru 0; Cs2O -339.
ΔE = 1×(0) + 2×(-339) − 1×(-310) − 4×(0) = -368 ± 13 kJ/mol

FeBr3 + Gd = Fe + GdBr3
Formation energies (kJ/mol): FeBr3 -253; Gd 0; Fe 0; GdBr3 -811.
ΔE = 1×(0) + 1×(-811) − 1×(-253) − 1×(0) = -558 ± 10 kJ/mol

---

RhF3 + PdF2: no products of lower energy found

TcBr4 + PBr5: no products of lower energy found

8 PaBr5 + 3 Nb -> Nb3Br8 + 8 PaBr4
Formation energies (kcal/mol): PaBr5 -214.0; Nb 0.0; Nb3Br8 -275.2; PaBr4 -195.6.
ΔE = 1×(-275.2) + 8×(-195.6) − 8×(-214.0) − 3×(0.0) ≈ -128 ± 18 kcal/mol

MnS + Al2S3 -> MnAl2S4
Formation energies (kcal/mol): MnS -52; Al2S3 -153; MnAl2S4 -210.
ΔE = 1×(-210) − 1×(-52) − 1×(-153) = -5 ± 4 kcal/mol

ThBr4 + FeBr3: no products of lower energy found

PrN + Mg: no products of lower energy found

---

RhF3 + SiF4: no products of lower energy found

FeF2 + Tc: no products of lower energy found

K2Te + Pu: no products of lower energy found

WCl6 + TmCl3: no products of lower energy found

---

RhF3 + 3 Na ⟶ Rh + 3 NaF
Formation energies (kcal/mol): RhF3 -152; Na 0; Rh 0; NaF -138.
ΔE = 1×(0) + 3×(-138) − 1×(-152) − 3×(0) = -262 ± 3 kcal/mol

HgBr2 + KBr: no products of lower energy found

ReF7 + TiF4: no products of lower energy found

CaSe + La2Se3: no products of lower energy found

ScCl3 + Sn: no products of lower energy found

PuSe2 + PtSe2: no products of lower energy found

Al2O3 + Cr2O3: no products of lower energy found

OsSe2 + Ir ⟶ Os + IrSe2
Formation energies (kcal/mol): OsSe2 -21; Ir 0; Os 0; IrSe2 -27.
ΔE = 1×(0) + 1×(-27) − 1×(-21) − 1×(0) = -6 ± 4 kcal/mol

InI3 + Tc: no products of lower energy found

CeCl3 + Ir: no products of lower energy found

---

# L2NaRhF6 in Fm-3m (No. 225): L = K, Rb and Cs (±0.7 kcal/mol per atom)

| compound | a (Å) | volume per formula unit (Å³) | L–F distance (Å) | formation energy from the elements (kcal/mol) |
| --- | --- | --- | --- | --- |
| K2NaRhF6 | 8.286 | 142.2 | 2.93 | -599 |
| Rb2NaRhF6 | 8.415 | 149.0 | 2.98 | -603 |
| Cs2NaRhF6 | 8.666 | 162.7 | 3.07 | -601 |